Relaxed crystal structure (calculated, ±1.2 kcal/mol per atom)

Mg14FeGa
Space group P-6m2 (No. 187), 16 atoms in the conventional cell
Cell: a = 6.233 Å, c = 10.001 Å
Mg ×3 at 0.9991 0.4995 0.0000; neighbours 10 Mg at 3.06–3.13 Å, 2 Fe at 3.12 Å
Mg ×3 at 0.9997 0.4998 0.5000; neighbours 10 Mg at 3.07–3.13 Å, 2 Ga at 3.12 Å
Mg ×6 at 0.1616 0.8384 0.2456; neighbours 1 Fe at 3.01 Å, 10 Mg at 3.02–3.21 Å, 1 Ga at 3.09 Å
Mg ×2 at 0.6667 0.3333 0.2507; neighbours 12 Mg at 3.07–3.12 Å
Ga ×1 at 0.0000 0.0000 0.5000; neighbours 12 Mg at 3.09–3.12 Å
Fe ×1 at 0.0000 0.0000 0.0000; neighbours 12 Mg at 3.01–3.12 Å
Volume 336.5 Å³ per formula unit, formation energy 20 kcal/mol
Same arrangement of atoms: Mg14CeCd, NaMg14Cu, SrMg14Mo, Mg14ZnSb